Lowest-energy products of mixtures of solids, 0 K (computed)

LiF + Tm: no products of lower energy found
SiCl4 + CdCl2: no products of lower energy found
LiCl + Sc: no products of lower energy found
Pm2O3 + Re: no products of lower energy found
LuI3 + CrI3: no products of lower energy found
13 Rb2O + 10 CoO ⟶ 4 Rb5Co2O4 + Rb6Co2O7   -980 ± 60 kJ/mol
Tc2O7 + PdO: no products of lower energy found
WCl6 + 3 Pb ⟶ W + 3 PbCl2   -463 ± 19 kJ/mol
TcCl4 + Os: no products of lower energy found
2 BeCl2 + 3 Mn ⟶ Be2Mn + 2 MnCl2   -54 ± 17 kJ/mol

* * *

Reaction energies between solids at 0 K

2 LiF + MgSe -> Li2Se + MgF2
Formation energies (kcal/mol): LiF -148.15; MgSe -70.21; Li2Se -100.55; MgF2 -269.44.
ΔE = 1×(-100.55) + 1×(-269.44) − 2×(-148.15) − 1×(-70.21) ≈ -3 ± 4 kcal/mol

3 BeBr2 + 2 NdCl3 -> 3 BeCl2 + 2 NdBr3
Formation energies (kcal/mol): BeBr2 -85; NdCl3 -248; BeCl2 -120; NdBr3 -201.
ΔE = 3×(-120) + 2×(-201) − 3×(-85) − 2×(-248) = -11 ± 3 kcal/mol

2 NaBr + K2O -> Na2O + 2 KBr
Formation energies (kcal/mol): NaBr -84.9; K2O -83.7; Na2O -98.9; KBr -92.5.
ΔE = 1×(-98.9) + 2×(-92.5) − 2×(-84.9) − 1×(-83.7) ≈ -30 ± 3 kcal/mol

2 Nd2S3 + 3 HfCl4 -> 4 NdCl3 + 3 HfS2
Formation energies (kcal/mol): Nd2S3 -279.20; HfCl4 -239.75; NdCl3 -248.00; HfS2 -123.11.
ΔE = 4×(-248.00) + 3×(-123.11) − 2×(-279.20) − 3×(-239.75) ≈ -84 ± 13 kcal/mol

Li2Te + K2O -> Li2O + K2Te
Formation energies (kcal/mol): Li2Te -83; K2O -84; Li2O -144; K2Te -82.
ΔE = 1×(-144) + 1×(-82) − 1×(-83) − 1×(-84) = -59 ± 4 kcal/mol

Na3N + ScBr3 -> 3 NaBr + ScN
Formation energies (kcal/mol): Na3N 18.9; ScBr3 -169.9; NaBr -84.9; ScN -98.5.
ΔE = 3×(-84.9) + 1×(-98.5) − 1×(18.9) − 1×(-169.9) ≈ -202 ± 6 kcal/mol

* * *

2 LiF + BaI2 → 2 LiI + BaF2   22 ± 1.2 kcal/mol
ZrI4 + HfCl4 → ZrCl4 + HfI4   4 ± 1.7 kcal/mol
Ga2O3 + 2 NdCl3 → 2 GaCl3 + Nd2O3   77 ± 5 kcal/mol
3 SrF2 + 2 AlBr3 → 3 SrBr2 + 2 AlF3   -112 ± 3 kcal/mol
2 Al2Te3 + 3 HfCl4 → 4 AlCl3 + 3 HfTe2   -35 ± 17 kcal/mol
2 Al2Se3 + 3 ZrS2 → 2 Al2S3 + 3 ZrSe2   -16 ± 13 kcal/mol
3 CaI2 + 2 ScBr3 → 3 CaBr2 + 2 ScI3   4 ± 3 kcal/mol
AlCl3 + LuF3 → AlF3 + LuCl3   -18 ± 1.3 kcal/mol